Relaxed crystal structures (calculated, machine-learned potential, ±0.05 eV/atom)

LiCoBO3
Space group Cc (No. 9), 48 atoms in the conventional cell
Cell: a = 5.112 Å, b = 8.810 Å, c = 10.038 Å, β = 91.16 °
Li ×4 at 0.1615 0.9914 0.6638; neighbours 4 O at 1.88–1.98 Å
Li ×4 at 0.8389 0.0023 0.9137; neighbours 4 O at 1.92–2.00 Å
Co ×4 at 0.3371 0.8345 0.3891; neighbours 5 O at 1.97–2.32 Å
Co ×4 at 0.6623 0.8367 0.1389; neighbours 5 O at 1.97–2.30 Å
B ×4 at 0.3339 0.8314 0.8735; neighbours 3 O at 1.37–1.40 Å
B ×4 at 0.6673 0.8304 0.6236; neighbours 3 O at 1.37–1.40 Å
O ×4 at 0.2813 0.8049 0.1603; neighbours 1 B at 1.37 Å, 1 Li at 1.90 Å, 2 Co at 1.98–2.32 Å
O ×4 at 0.3992 0.8358 0.5943; neighbours 1 B at 1.40 Å, 1 Li at 1.97 Å, 2 Co at 2.00–2.08 Å
O ×4 at 0.1889 0.9613 0.8591; neighbours 1 B at 1.37 Å, 2 Li at 1.92–1.98 Å, 1 Co at 1.97 Å
O ×4 at 0.5931 0.8362 0.9118; neighbours 1 B at 1.37 Å, 1 Li at 1.93 Å, 2 Co at 1.97–2.30 Å
O ×4 at 0.7148 0.8078 0.3439; neighbours 1 B at 1.40 Å, 1 Li at 1.92 Å, 2 Co at 2.01–2.09 Å
O ×4 at 0.8124 0.9600 0.6098; neighbours 1 B at 1.37 Å, 2 Li at 1.88–2.00 Å, 1 Co at 1.97 Å
Volume 56.5 Å³ per formula unit, formation energy -2.194 eV/atom

Nd2Co3Ga9
Space group Cmcm (No. 63), 56 atoms in the conventional cell
Cell: a = 12.749 Å, b = 7.415 Å, c = 9.488 Å
Nd ×8 at 0.1647 0.8332 0.2500; neighbours 11 Ga at 3.00–3.06 Å, 6 Co at 3.40–3.43 Å, 3 Nd at 4.20–4.30 Å
Ga ×16 at 0.1658 0.8314 0.5702; neighbours 3 Co at 2.52–2.55 Å, 5 Ga at 2.72–2.83 Å, 3 Nd at 3.01–3.04 Å
Ga ×8 at 0.0000 0.3352 0.5555; neighbours 3 Co at 2.54 Å, 5 Ga at 2.66–2.82 Å, 2 Nd at 3.06 Å
Ga ×4 at 0.0000 0.8753 0.7500; neighbours 2 Co at 2.55 Å, 6 Ga at 2.71–2.74 Å, 2 Nd at 3.01 Å
Ga ×8 at 0.8948 0.4419 0.2500; neighbours 2 Co at 2.55 Å, 6 Ga at 2.68–2.82 Å, 2 Nd at 3.00–3.04 Å
Co ×4 at 0.5000 0.5000 0.5000; neighbours 8 Ga at 2.54 Å, 4 Nd at 3.40 Å
Co ×8 at 0.8294 0.5000 0.5000; neighbours 8 Ga at 2.52–2.55 Å, 4 Nd at 3.40–3.43 Å
Volume 224.2 Å³ per formula unit, formation energy -0.554 eV/atom

SmFeCu
Space group Amm2 (No. 38), 24 atoms in the conventional cell
Cell: a = 8.692 Å, b = 5.177 Å, c = 9.045 Å
Sm ×4 at 0.1882 0.5000 0.1689; neighbours 7 Cu at 3.05–3.10 Å, 5 Fe at 3.06–3.10 Å, 4 Sm at 3.18–3.27 Å
Sm ×4 at 0.3134 0.0000 0.3341; neighbours 5 Cu at 3.05–3.11 Å, 7 Fe at 3.05–3.15 Å, 4 Sm at 3.18–3.24 Å
Fe ×2 at 0.0000 0.0000 0.1593; neighbours 6 Cu at 2.55–2.66 Å, 6 Sm at 3.06–3.15 Å
Fe ×4 at 0.5000 0.2516 0.0834; neighbours 4 Fe at 2.57–2.62 Å, 2 Cu at 2.63 Å, 6 Sm at 3.06–3.10 Å
Fe ×2 at 0.5000 0.5000 0.3316; neighbours 4 Fe at 2.59–2.62 Å, 2 Cu at 2.65 Å, 6 Sm at 3.05–3.08 Å
Cu ×4 at 0.2518 0.0000 0.0019; neighbours 4 Fe at 2.61–2.65 Å, 2 Cu at 2.66 Å, 6 Sm at 3.05–3.06 Å
Cu ×4 at 0.0000 0.2513 0.4161; neighbours 2 Fe at 2.55–2.66 Å, 4 Cu at 2.58–2.66 Å, 6 Sm at 3.06–3.11 Å
Volume 50.9 Å³ per formula unit, formation energy -0.048 eV/atom

Co3P2O8
Space group P2_1/c (No. 14), 26 atoms in the conventional cell
Cell: a = 5.896 Å, b = 4.727 Å, c = 10.240 Å, β = 91.03 °
Co ×2 at 0.0000 0.5000 0.5000; neighbours 6 O at 2.09–2.12 Å
Co ×4 at 0.2609 0.9860 0.7234; neighbours 6 O at 2.01–2.26 Å
P ×4 at 0.7555 0.9271 0.5971; neighbours 4 O at 1.52–1.58 Å
O ×4 at 0.0325 0.2744 0.8380; neighbours 1 P at 1.58 Å, 3 Co at 2.09–2.26 Å
O ×4 at 0.7533 0.8119 0.4571; neighbours 1 P at 1.53 Å, 2 Co at 2.08–2.11 Å
O ×4 at 0.2268 0.7515 0.3975; neighbours 1 P at 1.52 Å, 2 Co at 2.09–2.12 Å
O ×4 at 0.4399 0.3127 0.8217; neighbours 1 P at 1.53 Å, 2 Co at 2.01–2.12 Å
Volume 142.7 Å³ per formula unit, formation energy -2.061 eV/atom

Li9Co5Mn2O16
Space group P2/m (No. 10), 32 atoms in the conventional cell
Cell: a = 9.601 Å, b = 2.822 Å, c = 9.860 Å, β = 100.88 °
Li ×2 at 0.2811 0.5000 0.8857; neighbours 6 O at 1.95–2.32 Å
Li ×2 at 0.2572 0.5000 0.3765; neighbours 6 O at 2.04–2.16 Å
Li ×2 at 0.2639 0.0000 0.1233; neighbours 6 O at 1.90–2.25 Å
Li ×2 at 0.7350 0.0000 0.3740; neighbours 6 O at 1.93–2.26 Å
Li ×1 at 0.5000 0.0000 0.0000; neighbours 6 O at 2.02–2.06 Å
Mn ×2 at 0.0045 0.0000 0.7535; neighbours 6 O at 1.87–1.92 Å
Co ×1 at 0.5000 0.0000 0.5000; neighbours 6 O at 1.91 Å
Co ×2 at 0.4965 0.5000 0.2459; neighbours 6 O at 1.82–1.99 Å
Co ×1 at 0.0000 0.5000 0.5000; neighbours 6 O at 2.04–2.12 Å
Co ×1 at 0.0000 0.5000 0.0000; neighbours 6 O at 1.91 Å
O ×2 at 0.1184 0.5000 0.7047; neighbours 2 Mn at 1.90 Å, 1 Co at 2.12 Å, 3 Li at 2.14–2.23 Å
O ×2 at 0.6200 0.5000 0.9224; neighbours 1 Co at 1.82 Å, 5 Li at 1.90–2.06 Å
O ×2 at 0.1045 0.5000 0.1846; neighbours 1 Co at 1.91 Å, 2 Mn at 1.92 Å, 3 Li at 2.16–2.25 Å
O ×2 at 0.1082 0.0000 0.9402; neighbours 2 Co at 1.91 Å, 1 Mn at 1.92 Å, 3 Li at 2.12–2.32 Å
O ×2 at 0.6094 0.0000 0.1968; neighbours 2 Co at 1.90 Å, 4 Li at 1.93–2.02 Å
O ×2 at 0.1146 0.0000 0.4203; neighbours 1 Mn at 1.87 Å, 2 Co at 2.04 Å, 3 Li at 2.07–2.26 Å
O ×2 at 0.6081 0.5000 0.4373; neighbours 3 Co at 1.92–1.99 Å, 3 Li at 2.04 Å
O ×2 at 0.6087 0.0000 0.6839; neighbours 3 Co at 1.91–1.94 Å, 3 Li at 2.06 Å
Volume 262.3 Å³ per formula unit, formation energy -1.838 eV/atom

KMoIO6
Space group P2_1/c (No. 14), 36 atoms in the conventional cell
Cell: a = 7.422 Å, b = 7.475 Å, c = 10.671 Å, β = 112.43 °
K ×4 at 0.5847 0.2668 0.4296; neighbours 9 O at 2.73–3.20 Å
Mo ×4 at 0.0112 0.9956 0.7812; neighbours 6 O at 1.71–2.22 Å
I ×4 at 0.1919 0.3278 0.0469; neighbours 3 O at 1.77–1.85 Å
O ×4 at 0.7648 0.9512 0.5877; neighbours 1 I at 1.84 Å, 1 Mo at 2.20 Å, 2 K at 2.91–3.01 Å
O ×4 at 0.8491 0.0314 0.3688; neighbours 1 I at 1.85 Å, 1 Mo at 2.22 Å, 1 K at 2.89 Å
O ×4 at 0.9749 0.2537 0.6977; neighbours 2 Mo at 1.82–2.10 Å, 1 K at 3.20 Å
O ×4 at 0.1461 0.9515 0.1417; neighbours 1 Mo at 1.71 Å, 1 K at 2.76 Å
O ×4 at 0.5621 0.7143 0.8466; neighbours 1 I at 1.77 Å, 2 K at 2.73–3.01 Å
O ×4 at 0.2359 0.4365 0.4010; neighbours 1 Mo at 1.75 Å, 2 K at 2.79–2.85 Å
Volume 136.8 Å³ per formula unit, formation energy -1.474 eV/atom

Relaxed crystal structures (±1.5 kcal/mol per atom)

### ThCo2Sn2
Space group P4/nmm (No. 129), 10 atoms in the conventional cell, origin choice 2
Cell: a = 4.378 Å, c = 10.111 Å
Th ×2 at 0.2500 0.2500 0.2403; neighbours 9 Co at 3.27–3.92 Å, 9 Sn at 3.30–3.73 Å, 4 Th at 4.38 Å
Co ×2 at 0.2500 0.7500 0.0000; neighbours 4 Sn at 2.55 Å, 4 Co at 3.10 Å, 4 Th at 3.27 Å
Co ×2 at 0.2500 0.2500 0.6280; neighbours 5 Sn at 2.46–2.54 Å, 5 Th at 3.37–3.92 Å
Sn ×2 at 0.2500 0.7500 0.5000; neighbours 4 Co at 2.54 Å, 4 Sn at 3.10 Å, 4 Th at 3.42 Å
Sn ×2 at 0.2500 0.2500 0.8715; neighbours 5 Co at 2.46–2.55 Å, 5 Th at 3.30–3.73 Å
Volume 96.9 Å³ per formula unit, formation energy -52 kcal/mol

---

### TiO
Space group Fm-3m (No. 225), 8 atoms in the conventional cell
Cell: a = 4.257 Å
Ti ×4 at 0.0000 0.0000 0.0000; neighbours 6 O at 2.13 Å
O ×4 at 0.5000 0.0000 0.0000; neighbours 6 Ti at 2.13 Å
Volume 19.3 Å³ per formula unit, formation energy -117 kcal/mol

---

### Na3La4P3S3O24
Space group P1 (No. 1), 111 atoms in the conventional cell
Cell: a = 8.970 Å, b = 9.216 Å, c = 22.771 Å, α = 92.60 °, β = 90.09 °, γ = 118.55 °
Na: neighbours 5 to 8 O at 2.18–2.95 Å
La: neighbours 8 to 9 O at 2.24–3.33 Å
P: neighbours 4 O at 1.51–1.56 Å
S: neighbours 4 O at 1.44–1.49 Å
O: neighbours 0 to 1 P at 1.51–1.56 Å, 1 to 2 La at 2.24–3.33 Å, 0 to 2 Na at 2.18–2.95 Å, 0 to 1 S at 1.44–1.49 Å
Volume 550.4 Å³ per formula unit, formation energy -2335 kcal/mol